Crystal structures (computed, ±0.03 eV/atom)

### MgMn6O8F4
Space group P-1 (No. 2), 19 atoms in the conventional cell
Cell: a = 4.998 Å, b = 5.015 Å, c = 8.731 Å, α = 87.46 °, β = 86.98 °, γ = 78.29 °
Mg ×1 at 0.0000 0.0000 0.0000; neighbours 4 O at 1.95–2.07 Å, 2 F at 1.98 Å
Mn ×2 at 0.4903 0.9958 0.6716; neighbours 3 O at 1.87–1.94 Å, 3 F at 1.93–2.38 Å
Mn ×1 at 0.5000 0.0000 0.0000; neighbours 4 O at 1.88–1.94 Å, 2 F at 2.12 Å
Mn ×1 at 0.0000 0.5000 0.5000; neighbours 4 O at 1.91 Å, 2 F at 2.53 Å
Mn ×2 at 0.0074 0.5071 0.8253; neighbours 5 O at 1.87–2.61 Å, 1 F at 2.25 Å
O ×2 at 0.6781 0.1401 0.1538; neighbours 3 Mn at 1.87–2.61 Å, 1 Mg at 2.07 Å
O ×2 at 0.2125 0.3198 0.6640; neighbours 3 Mn at 1.87–1.91 Å
O ×2 at 0.1895 0.3042 0.0022; neighbours 3 Mn at 1.93–1.97 Å, 1 Mg at 1.95 Å
O ×2 at 0.1970 0.3037 0.3328; neighbours 3 Mn at 1.87–1.94 Å
F ×2 at 0.7507 0.1853 0.8421; neighbours 1 Mg at 1.98 Å, 3 Mn at 2.12–2.38 Å
F ×2 at 0.6818 0.1653 0.5098; neighbours 3 Mn at 1.93–2.53 Å
Volume 213.9 Å³ per formula unit, formation energy -2.294 eV/atom

---

### Li6CoMn3O10
Space group P1 (No. 1), 20 atoms in the conventional cell
Cell: a = 2.852 Å, b = 6.332 Å, c = 9.576 Å, α = 79.27 °, β = 88.45 °, γ = 77.15 °
Li ×1 at 0.9083 0.1809 0.6978; neighbours 6 O at 2.04–2.15 Å
Li ×1 at 0.1341 0.7938 0.3055; neighbours 6 O at 2.01–2.35 Å
Li ×1 at 0.5179 0.9987 0.5071; neighbours 6 O at 1.98–2.15 Å
Li ×1 at 0.6560 0.6103 0.0870; neighbours 6 O at 1.94–2.46 Å
Li ×1 at 0.2706 0.4160 0.9002; neighbours 6 O at 2.06–2.16 Å
Li ×1 at 0.5912 0.7990 0.7984; neighbours 6 O at 2.03–2.06 Å
Mn ×1 at 0.9769 0.9952 0.9920; neighbours 6 O at 1.78–2.02 Å
Mn ×1 at 0.2054 0.6057 0.6051; neighbours 6 O at 1.78–2.00 Å
Mn ×1 at 0.3981 0.2069 0.2008; neighbours 6 O at 1.88–2.14 Å
Co ×1 at 0.8287 0.3953 0.4048; neighbours 6 O at 1.91–1.93 Å
O ×1 at 0.4398 0.0926 0.8654; neighbours 2 Mn at 1.89 Å, 4 Li at 2.03–2.15 Å
O ×1 at 0.6838 0.6749 0.4629; neighbours 1 Co at 1.91 Å, 2 Mn at 1.96 Å, 3 Li at 2.10–2.12 Å
O ×1 at 0.0668 0.8768 0.6435; neighbours 1 Mn at 1.78 Å, 5 Li at 1.98–2.05 Å
O ×1 at 0.2962 0.4834 0.2705; neighbours 2 Co at 1.93 Å, 1 Mn at 1.95 Å, 3 Li at 2.01–2.46 Å
O ×1 at 0.8095 0.2911 0.0524; neighbours 3 Mn at 1.89–2.14 Å, 3 Li at 2.06–2.10 Å
O ×1 at 0.3553 0.3173 0.5387; neighbours 2 Co at 1.92 Å, 1 Mn at 2.00 Å, 3 Li at 2.04–2.14 Å
O ×1 at 0.5079 0.9221 0.1348; neighbours 3 Mn at 1.95–1.99 Å, 3 Li at 2.06–2.35 Å
O ×1 at 0.9942 0.1125 0.3467; neighbours 2 Mn at 1.88–2.14 Å, 1 Co at 1.93 Å, 3 Li at 2.08–2.15 Å
O ×1 at 0.1151 0.7229 0.9555; neighbours 1 Mn at 1.78 Å, 5 Li at 1.94–2.06 Å
O ×1 at 0.7442 0.5045 0.7310; neighbours 2 Mn at 1.90 Å, 4 Li at 2.04–2.16 Å
Volume 165.7 Å³ per formula unit, formation energy -2.076 eV/atom

---

### Lu2Si2O7
Space group P4_12_12 (No. 92), 44 atoms in the conventional cell
Cell: a = 6.535 Å, c = 11.914 Å
Lu ×8 at 0.6477 0.1250 0.3657; neighbours 7 O at 2.15–2.48 Å
Si ×8 at 0.8472 0.0987 0.8777; neighbours 4 O at 1.61–1.66 Å
O ×8 at 0.8619 0.3057 0.9517; neighbours 1 Si at 1.62 Å, 2 Lu at 2.20–2.24 Å
O ×8 at 0.6651 0.9457 0.9261; neighbours 1 Si at 1.66 Å, 3 Lu at 2.22–2.48 Å
O ×4 at 0.8141 0.1859 0.7500; neighbours 2 Si at 1.64 Å
O ×8 at 0.0689 0.9718 0.6258; neighbours 1 Si at 1.61 Å, 2 Lu at 2.15–2.31 Å
Volume 127.2 Å³ per formula unit, formation energy -3.625 eV/atom

---

### Li3FeP2O8
Space group P2_1/c (No. 14), 112 atoms in the conventional cell
Cell: a = 19.875 Å, b = 4.971 Å, c = 12.379 Å, β = 107.37 °
Li ×4 at 0.0028 0.7234 0.8352; neighbours 5 O at 1.89–2.23 Å
Li ×4 at 0.1137 0.1956 0.8507; neighbours 4 O at 1.92–2.36 Å
Li ×4 at 0.1881 0.8193 0.7511; neighbours 4 O at 1.89–2.13 Å
Li ×4 at 0.3225 0.2876 0.0766; neighbours 5 O at 1.96–2.21 Å
Li ×4 at 0.3962 0.6817 0.2174; neighbours 4 O at 1.87–2.25 Å
Li ×4 at 0.4622 0.1818 0.3128; neighbours 4 O at 1.85–2.31 Å
Fe ×4 at 0.1449 0.2055 0.1170; neighbours 5 O at 1.90–1.98 Å
Fe ×4 at 0.3533 0.7681 0.9743; neighbours 5 O at 1.92–1.98 Å
P ×4 at 0.0460 0.7577 0.6184; neighbours 4 O at 1.49–1.57 Å
P ×4 at 0.1967 0.6931 0.9993; neighbours 4 O at 1.50–1.56 Å
P ×4 at 0.3044 0.2313 0.3071; neighbours 4 O at 1.51–1.55 Å
P ×4 at 0.5456 0.7449 0.4273; neighbours 4 O at 1.49–1.57 Å
O ×4 at 0.0346 0.7616 0.9942; neighbours 1 P at 1.49 Å, 1 Li at 1.89 Å
O ×4 at 0.0177 0.2889 0.8377; neighbours 1 P at 1.53 Å, 3 Li at 1.92–2.18 Å
O ×4 at 0.0958 0.0011 0.6702; neighbours 1 P at 1.57 Å, 1 Fe at 1.97 Å, 3 Li at 2.02–2.36 Å
O ×4 at 0.0860 0.5043 0.6815; neighbours 1 P at 1.57 Å, 1 Fe at 1.91 Å, 1 Li at 2.21 Å
O ×4 at 0.1879 0.8543 0.0999; neighbours 1 P at 1.53 Å, 1 Fe at 1.98 Å, 1 Li at 2.06 Å
O ×4 at 0.1662 0.8383 0.8894; neighbours 1 P at 1.50 Å, 2 Li at 1.89–2.04 Å
O ×4 at 0.1648 0.4052 0.9958; neighbours 1 P at 1.56 Å, 1 Fe at 1.94 Å, 1 Li at 2.06 Å
O ×4 at 0.2263 0.2152 0.7402; neighbours 1 P at 1.55 Å, 1 Fe at 1.90 Å, 1 Li at 2.13 Å
O ×4 at 0.3525 0.3359 0.2422; neighbours 1 P at 1.51 Å, 3 Li at 1.97–2.23 Å
O ×4 at 0.2774 0.6464 0.0279; neighbours 1 P at 1.55 Å, 1 Fe at 1.92 Å, 1 Li at 2.01 Å
O ×4 at 0.3132 0.1174 0.9184; neighbours 1 P at 1.53 Å, 1 Fe at 1.95 Å, 1 Li at 2.09 Å
O ×4 at 0.3183 0.5735 0.8301; neighbours 1 P at 1.55 Å, 1 Fe at 1.97 Å
O ×4 at 0.4822 0.7784 0.3219; neighbours 1 P at 1.53 Å, 3 Li at 1.87–2.31 Å
O ×4 at 0.4105 0.0020 0.0974; neighbours 1 P at 1.57 Å, 1 Fe at 1.98 Å, 2 Li at 2.21–2.25 Å
O ×4 at 0.4058 0.4934 0.0740; neighbours 1 P at 1.57 Å, 1 Fe at 1.93 Å, 2 Li at 1.96–2.07 Å
O ×4 at 0.5337 0.7300 0.5401; neighbours 1 P at 1.49 Å, 1 Li at 1.85 Å
Volume 145.9 Å³ per formula unit, formation energy -2.409 eV/atom